Crystal structures (calculated, machine-learned potential, ±0.03 eV per atom)

Li19Ni23O42
Space group P-1 (No. 2), 84 atoms in the conventional cell
Cell: a = 8.068 Å, b = 9.513 Å, c = 10.330 Å, α = 78.27 °, β = 78.89 °, γ = 65.25 °
Li ×2 at 0.2624 0.7627 0.9274; neighbours 6 O at 2.03–2.18 Å
Li ×2 at 0.4538 0.9491 0.7761; neighbours 6 O at 1.98–2.30 Å
Li ×2 at 0.9309 0.4281 0.9286; neighbours 6 O at 2.01–2.19 Å
Li ×2 at 0.1203 0.6238 0.7768; neighbours 6 O at 1.97–2.29 Å
Li ×2 at 0.4071 0.9055 0.0711; neighbours 6 O at 1.99–2.19 Å
Li ×2 at 0.3632 0.8576 0.3567; neighbours 6 O at 2.00–2.24 Å
Li ×2 at 0.8315 0.3306 0.4990; neighbours 6 O at 2.02–2.18 Å
Li ×2 at 0.0206 0.5254 0.3581; neighbours 6 O at 2.01–2.19 Å
Li ×2 at 0.3111 0.8103 0.6349; neighbours 6 O at 1.97–2.28 Å
Li ×1 at 0.5000 0.0000 0.5000; neighbours 6 O at 2.05–2.15 Å
Ni ×2 at 0.9583 0.9513 0.7843; neighbours 6 O at 2.01–2.06 Å
Ni ×2 at 0.6149 0.6184 0.7839; neighbours 6 O at 2.01–2.06 Å
Ni ×2 at 0.7858 0.2845 0.7864; neighbours 6 O at 2.00 Å
Ni ×2 at 0.0969 0.0985 0.9305; neighbours 6 O at 1.89–2.08 Å
Ni ×2 at 0.2864 0.2833 0.7865; neighbours 6 O at 2.01–2.05 Å
Ni ×2 at 0.5734 0.5766 0.0697; neighbours 6 O at 1.89–2.07 Å
Ni ×2 at 0.7631 0.7617 0.9257; neighbours 6 O at 1.88–1.90 Å
Ni ×2 at 0.5258 0.5295 0.3565; neighbours 6 O at 1.89–2.07 Å
Ni ×1 at 0.0000 0.0000 0.5000; neighbours 6 O at 1.89–2.06 Å
Ni ×2 at 0.1901 0.1908 0.3561; neighbours 6 O at 1.89–2.07 Å
Ni ×2 at 0.6636 0.6674 0.5003; neighbours 6 O at 1.87–2.09 Å
Ni ×2 at 0.8534 0.8565 0.3566; neighbours 6 O at 1.85–2.06 Å
O ×2 at 0.3753 0.5916 0.7882; neighbours 3 Ni at 1.90–2.04 Å, 3 Li at 1.97–2.28 Å
O ×2 at 0.8632 0.0979 0.9275; neighbours 4 Ni at 1.89–2.08 Å, 2 Li at 2.03–2.19 Å
O ×2 at 0.0321 0.2890 0.7850; neighbours 4 Ni at 2.00–2.05 Å, 2 Li at 2.01 Å
O ×2 at 0.5329 0.7510 0.9324; neighbours 3 Ni at 1.89–2.02 Å, 3 Li at 2.07–2.17 Å
O ×2 at 0.7138 0.9310 0.7868; neighbours 3 Ni at 1.89–2.06 Å, 3 Li at 2.05–2.17 Å
O ×2 at 0.6611 0.4256 0.9282; neighbours 4 Ni at 1.90–2.07 Å, 2 Li at 2.04–2.19 Å
O ×2 at 0.0093 0.2302 0.0670; neighbours 3 Ni at 1.89–2.03 Å, 3 Li at 2.06–2.16 Å
O ×2 at 0.1948 0.4132 0.9406; neighbours 3 Ni at 1.89–2.05 Å, 3 Li at 2.04–2.29 Å
O ×2 at 0.3243 0.1062 0.9418; neighbours 3 Ni at 1.88–2.04 Å, 3 Li at 2.03–2.30 Å
O ×2 at 0.4595 0.7218 0.2124; neighbours 2 Li at 1.99 Å, 4 Ni at 2.00–2.06 Å
O ×2 at 0.9389 0.1763 0.3668; neighbours 3 Ni at 1.89–2.07 Å, 3 Li at 1.97–2.10 Å
O ×2 at 0.1405 0.3617 0.2153; neighbours 3 Ni at 1.90–2.06 Å, 3 Li at 2.04–2.17 Å
O ×2 at 0.0869 0.8560 0.3549; neighbours 4 Ni at 1.88–2.06 Å, 2 Li at 2.04–2.24 Å
O ×2 at 0.4366 0.6579 0.4934; neighbours 3 Ni at 1.89–2.07 Å, 3 Li at 2.06–2.11 Å
O ×2 at 0.6243 0.8560 0.3561; neighbours 3 Ni at 1.85–2.04 Å, 3 Li at 2.01–2.10 Å
O ×2 at 0.8042 0.0270 0.2087; neighbours 3 Ni at 1.89–2.03 Å, 3 Li at 1.98–2.26 Å
O ×2 at 0.7561 0.5355 0.3637; neighbours 3 Ni at 1.90–2.03 Å, 3 Li at 2.09–2.11 Å
O ×2 at 0.1073 0.3195 0.4952; neighbours 3 Ni at 1.91–1.99 Å, 3 Li at 2.11–2.18 Å
O ×2 at 0.2907 0.5291 0.3548; neighbours 4 Ni at 1.90–2.09 Å, 2 Li at 2.04–2.19 Å
O ×2 at 0.2308 0.0136 0.4881; neighbours 3 Ni at 1.89–2.06 Å, 3 Li at 2.03–2.15 Å
O ×2 at 0.4373 0.2036 0.3658; neighbours 3 Ni at 1.87–2.07 Å, 3 Li at 1.98–2.08 Å
Volume 699.8 Å³ per formula unit, formation energy -127.94 eV per formula unit

---

Li3Ni8O16
Space group P1 (No. 1), 27 atoms in the conventional cell
Cell: a = 4.926 Å, b = 6.399 Å, c = 8.459 Å, α = 95.30 °, β = 95.32 °, γ = 96.84 °
Li ×1 at 0.9996 0.4973 0.5049; neighbours 6 O at 2.05–2.18 Å
Li ×1 at 0.4928 0.1401 0.8590; neighbours 6 O at 2.01–2.25 Å
Li ×1 at 0.4968 0.8609 0.1374; neighbours 6 O at 2.03–2.22 Å
Ni ×1 at 0.7501 0.0621 0.4376; neighbours 6 O at 1.85–1.90 Å
Ni ×1 at 0.7529 0.5668 0.9383; neighbours 6 O at 1.87–2.05 Å
Ni ×1 at 0.2519 0.6862 0.8124; neighbours 6 O at 1.85–1.88 Å
Ni ×1 at 0.7514 0.8145 0.6889; neighbours 6 O at 1.86–2.07 Å
Ni ×1 at 0.2498 0.1855 0.3107; neighbours 6 O at 1.86–2.06 Å
Ni ×1 at 0.7499 0.3137 0.1883; neighbours 6 O at 1.85–1.89 Å
Ni ×1 at 0.2484 0.4359 0.0616; neighbours 6 O at 1.84–1.90 Å
Ni ×1 at 0.2502 0.9367 0.5617; neighbours 6 O at 1.84–1.90 Å
O ×1 at 0.8949 0.5697 0.7384; neighbours 3 Ni at 1.85–1.89 Å, 1 Li at 2.11 Å
O ×1 at 0.8516 0.0546 0.2325; neighbours 3 Ni at 1.85–2.06 Å, 1 Li at 2.07 Å
O ×1 at 0.6055 0.5629 0.1360; neighbours 3 Ni at 1.87–1.89 Å, 1 Li at 2.04 Å
O ×1 at 0.8825 0.3155 0.9874; neighbours 3 Ni at 1.87–1.90 Å, 1 Li at 2.24 Å
O ×1 at 0.6062 0.8139 0.8885; neighbours 3 Ni at 1.87–1.89 Å, 2 Li at 2.22–2.25 Å
O ×1 at 0.6088 0.0601 0.6380; neighbours 3 Ni at 1.87–1.89 Å, 1 Li at 2.04 Å
O ×1 at 0.3547 0.6795 0.6063; neighbours 3 Ni at 1.84–2.07 Å, 1 Li at 2.05 Å
O ×1 at 0.8920 0.8117 0.4901; neighbours 3 Ni at 1.87–1.90 Å, 1 Li at 2.15 Å
O ×1 at 0.1083 0.1874 0.5090; neighbours 3 Ni at 1.87–1.90 Å, 1 Li at 2.12 Å
O ×1 at 0.6450 0.3193 0.3927; neighbours 3 Ni at 1.85–2.06 Å, 1 Li at 2.07 Å
O ×1 at 0.3912 0.9399 0.3609; neighbours 3 Ni at 1.86–1.89 Å, 1 Li at 2.04 Å
O ×1 at 0.3947 0.1850 0.1093; neighbours 3 Ni at 1.88–1.91 Å, 2 Li at 2.22 Å
O ×1 at 0.1481 0.6946 0.0191; neighbours 3 Ni at 1.84–2.05 Å, 1 Li at 2.03 Å
O ×1 at 0.3641 0.4275 0.8612; neighbours 3 Ni at 1.84–2.03 Å, 1 Li at 2.01 Å
O ×1 at 0.1501 0.9458 0.7666; neighbours 3 Ni at 1.84–2.06 Å, 1 Li at 2.02 Å
O ×1 at 0.1083 0.4328 0.2632; neighbours 3 Ni at 1.87–1.90 Å, 1 Li at 2.18 Å
Volume 262.1 Å³ per formula unit, formation energy -31.25 eV per formula unit

---

Li7Ni9O16
Space group P-1 (No. 2), 32 atoms in the conventional cell
Cell: a = 4.940 Å, b = 5.683 Å, c = 10.380 Å, α = 74.22 °, β = 77.16 °, γ = 73.60 °
Li ×2 at 0.9902 0.8097 0.6286; neighbours 6 O at 1.96–2.28 Å
Li ×2 at 0.0035 0.9350 0.8699; neighbours 6 O at 1.99–2.24 Å
Li ×2 at 0.0017 0.4424 0.8742; neighbours 6 O at 2.00–2.15 Å
Li ×1 at 0.5000 0.5000 0.5000; neighbours 6 O at 2.03–2.10 Å
Ni ×2 at 0.0012 0.3143 0.6233; neighbours 6 O at 2.00–2.05 Å
Ni ×2 at 0.5054 0.1221 0.7500; neighbours 6 O at 1.87–1.93 Å
Ni ×2 at 0.4987 0.2507 0.0007; neighbours 6 O at 1.90–2.08 Å
Ni ×1 at 0.5000 0.0000 0.5000; neighbours 6 O at 2.02 Å
Ni ×2 at 0.5016 0.6240 0.7469; neighbours 6 O at 2.01–2.07 Å
O ×2 at 0.2714 0.9793 0.6893; neighbours 4 Ni at 1.88–2.03 Å, 2 Li at 2.04–2.18 Å
O ×2 at 0.2670 0.8484 0.4205; neighbours 3 Ni at 1.87–2.03 Å, 3 Li at 2.00–2.28 Å
O ×2 at 0.7100 0.9168 0.0687; neighbours 3 Ni at 1.92–1.94 Å, 3 Li at 2.12–2.24 Å
O ×2 at 0.2624 0.4400 0.6963; neighbours 3 Ni at 1.88–2.01 Å, 3 Li at 2.00–2.18 Å
O ×2 at 0.2663 0.2019 0.1892; neighbours 3 Ni at 1.89–2.03 Å, 3 Li at 1.99–2.10 Å
O ×2 at 0.7370 0.2717 0.8070; neighbours 4 Ni at 1.87–2.08 Å, 2 Li at 2.02–2.15 Å
O ×2 at 0.2793 0.5821 0.9422; neighbours 3 Ni at 1.90–2.07 Å, 3 Li at 2.09–2.13 Å
O ×2 at 0.2439 0.3425 0.4387; neighbours 2 Li at 1.96–2.03 Å, 4 Ni at 2.00–2.05 Å
Volume 265.7 Å³ per formula unit, formation energy -48.19 eV per formula unit